Polymorphs of Mg3P2 (calculated, ±7 meV/atom)

a) Pn-3m, 106.1 Å³ per formula unit, energy above the lowest 203 meV/atom; a = 5.965 Å; origin choice 2
   Mg (0.250, 0.750, 0.750): 4 P at 2.58 Å, 4 Mg at 2.98 Å
   P (0.500, 0.500, 0.500): 6 Mg at 2.58 Å

b) Ia-3, 106.9 Å³ per formula unit, energy above the lowest 0 meV/atom; a = 11.959 Å
   Mg (0.147, 0.380, 0.387): 4 P at 2.52–2.62 Å, 4 Mg at 3.22 Å
   P (0.750, 0.750, 0.750): 6 Mg at 2.57 Å
   P (0.000, 0.250, 0.976): 6 Mg at 2.52–2.62 Å


Polymorphs of Mg3Pa (±0.6 kcal/mol)

A) Fm-3m, 94.3 Å³ per formula unit, energy above the lowest 3.3 kcal/mol; a = 7.224 Å
   Mg (0.250, 0.750, 0.750): 4 Mg at 3.13 Å, 4 Pa at 3.13 Å
   Mg (0.000, 0.000, 0.500): 8 Mg at 3.13 Å, 6 Pa at 3.61 Å
   Pa (0.000, 0.000, 0.000): 14 Mg at 3.13–3.61 Å

B) P6_3/mmc, 95.5 Å³ per formula unit, energy above the lowest 0.0 kcal/mol; a = 6.585 Å, c = 5.088 Å
   Mg (0.326, 0.163, 0.750): 8 Mg at 3.15–3.36 Å, 4 Pa at 3.20–3.29 Å
   Pa (0.333, 0.667, 0.750): 12 Mg at 3.20–3.29 Å, 6 Pa at 4.57 Å


Polymorphs of Mg3Pb (±3 kJ/mol)

A) I4/mmm, 93.0 Å³ per formula unit, energy above the lowest 1.9 kJ/mol; a = 4.491 Å, c = 9.222 Å
   Mg (0.000, 0.000, 0.500): 4 Pb at 3.18 Å, 8 Mg at 3.22 Å
   Mg (0.000, 0.500, 0.250): 8 Mg at 3.18–3.22 Å, 4 Pb at 3.22 Å
   Pb (0.500, 0.500, 0.500): 12 Mg at 3.18–3.22 Å
B) P6_3/mmc, 92.0 Å³ per formula unit, energy above the lowest 0.0 kJ/mol; a = 6.346 Å, c = 5.276 Å
   Mg (0.328, 0.164, 0.750): 8 Mg at 3.12–3.22 Å, 4 Pb at 3.17–3.23 Å
   Pb (0.333, 0.667, 0.750): 12 Mg at 3.17–3.23 Å